# Crystal structures (calculated, ±0.05 eV per atom)

### Be5ZrTi4
Space group P4/mmm (No. 123), 10 atoms in the conventional cell
Cell: a = 2.979 Å, c = 14.869 Å
Zr ×1 at 0.5000 0.5000 0.0000; neighbours 8 Be at 2.72 Å, 8 Zr at 2.98–4.21 Å, 2 Ti at 3.10 Å
Ti ×2 at 0.5000 0.5000 0.2086; neighbours 8 Be at 2.52–2.55 Å, 5 Ti at 2.89–2.98 Å, 1 Zr at 3.10 Å
Ti ×2 at 0.5000 0.5000 0.4029; neighbours 8 Be at 2.55 Å, 6 Ti at 2.89–2.98 Å
Be ×2 at 0.0000 0.0000 0.8845; neighbours 4 Ti at 2.52 Å, 4 Zr at 2.72 Å
Be ×2 at 0.0000 0.0000 0.3054; neighbours 8 Ti at 2.55 Å
Be ×1 at 0.0000 0.0000 0.5000; neighbours 8 Ti at 2.55 Å
Volume 131.9 Å³ per formula unit, formation energy -1.41 eV per formula unit

### Be2V
Space group P6_3/mmc (No. 194), 12 atoms in the conventional cell
Cell: a = 4.366 Å, c = 7.084 Å
Be ×2 at 0.0000 0.0000 0.0000; neighbours 6 Be at 2.19 Å, 6 V at 2.56 Å
Be ×6 at 0.8288 0.6577 0.2500; neighbours 6 Be at 2.12–2.24 Å, 6 V at 2.54 Å
V ×4 at 0.3333 0.6667 0.0660; neighbours 12 Be at 2.54–2.56 Å, 4 V at 2.61–2.69 Å
Volume 29.2 Å³ per formula unit, formation energy -0.62 eV per formula unit

### BeZn13
Space group Fm-3c (No. 226), 112 atoms in the conventional cell
Cell: a = 12.160 Å
Be ×8 at 0.2500 0.7500 0.7500
Zn ×8 at 0.0000 0.5000 0.0000; neighbours 12 Zn at 2.64 Å
Zn ×96 at 0.8802 0.5000 0.1814; neighbours 10 Zn at 2.53–2.91 Å
Volume 224.8 Å³ per formula unit, formation energy 3.15 eV per formula unit

### Be5Zr
Space group P6/mmm (No. 191), 6 atoms in the conventional cell
Cell: a = 4.550 Å, c = 3.453 Å
Zr ×1 at 0.0000 0.0000 0.0000; neighbours 18 Be at 2.63–2.86 Å, 2 Zr at 3.45 Å
Be ×2 at 0.3333 0.6667 0.0000; neighbours 6 Be at 2.17 Å, 3 Zr at 2.63 Å
Be ×3 at 0.5000 0.0000 0.5000; neighbours 8 Be at 2.17–2.28 Å, 4 Zr at 2.86 Å
Volume 61.9 Å³ per formula unit, formation energy -1.51 eV per formula unit

### Be17Zr2
Space group R-3m (No. 166), 57 atoms in the conventional cell
Cell: a = 7.497 Å, c = 10.949 Å
Zr ×6 at 0.6667 0.3333 0.4958; neighbours 19 Be at 2.64–2.86 Å, 4 Zr at 3.56–4.33 Å
Be ×6 at 0.6667 0.3333 0.7368; neighbours 13 Be at 2.11–2.40 Å, 1 Zr at 2.64 Å
Be ×9 at 0.8333 0.6667 0.6667; neighbours 10 Be at 2.14–2.30 Å, 2 Zr at 2.86 Å
Be ×18 at 0.9536 0.3333 0.8333; neighbours 10 Be at 2.14–2.40 Å, 2 Zr at 2.69 Å
Be ×18 at 0.4990 0.5010 0.6579; neighbours 9 Be at 2.16–2.35 Å, 3 Zr at 2.73–2.85 Å
Volume 177.6 Å³ per formula unit, formation energy -4.61 eV per formula unit

### Bi
Space group I4/mcm (No. 140), 8 atoms in the conventional cell
Cell: a = 8.500 Å, c = 4.220 Å
Bi ×8 at 0.8488 0.3488 0.0000; neighbours 7 Bi at 3.18–3.64 Å
Volume 38.1 Å³ per formula unit, formation energy 0.25 eV per formula unit